## Mixtures of solids and their lowest-energy products at 0 K (calculated, machine-learned potential)

2 Ho2Te3 + 4 UTe3 -> 3 HoUTe4 + HoUTe6
Formation energies (eV): Ho2Te3 -8.236; UTe3 -3.385; HoUTe4 -7.506; HoUTe6 -7.737.
ΔE = 3×(-7.506) + 1×(-7.737) − 2×(-8.236) − 4×(-3.385) ≈ -0.24 ± 0.8 eV

AgF + Rb -> Ag + RbF
Formation energies (eV): AgF -2.12; Rb 0.00; Ag 0.00; RbF -5.78.
ΔE = 1×(0.00) + 1×(-5.78) − 1×(-2.12) − 1×(0.00) = -3.66 ± 0.06 eV

5 CeO2 + Nb -> 2 Ce2O3 + CeNbO4
Formation energies (eV): CeO2 -11.436; Nb 0.000; Ce2O3 -18.759; CeNbO4 -20.522.
ΔE = 2×(-18.759) + 1×(-20.522) − 5×(-11.436) − 1×(0.000) ≈ -0.86 ± 0.3 eV

PuO2 + ReO2: no products of lower energy found